## Polymorphs of CsMg14V (computed, from a machine-learned potential, ±7 meV/atom)

1) P-6m2, 391.4 Å³ per formula unit, energy above the lowest 0 meV/atom; a = 6.520 Å, c = 10.630 Å
   Cs: 18 Mg at 3.26–4.54 Å
   Mg: 10 to 12 Mg at 3.04–3.48 Å, 0 to 2 V at 3.03–3.26 Å, 0 to 3 Cs at 3.26–4.54 Å
   V: 12 Mg at 3.03–3.26 Å
2) Amm2, 390.7 Å³ per formula unit, energy above the lowest 8 meV/atom; a = 10.723 Å, b = 6.447 Å, c = 11.304 Å
   Cs: 14 Mg at 3.15–4.29 Å, 2 V at 3.27 Å
   Mg: 6 to 12 Mg at 3.01–3.41 Å, 0 to 2 V at 2.97–3.56 Å, 0 to 2 Cs at 3.15–4.29 Å
   V: 10 Mg at 2.97–3.56 Å, 2 Cs at 3.27 Å